Polymorphs of CaNi5H (calculated, from a machine-learned potential, ±1.1 kcal/mol)

1) Amm2, 84.2 Å³ per formula unit, relative energy 4.0 kcal/mol; a = 3.940 Å, b = 5.025 Å, c = 8.511 Å
   Ca (0.500, 0.000, 0.998): 2 H at 2.32 Å, 18 Ni at 2.86–3.19 Å
   Ni (0.500, 0.000, 0.338): 9 Ni at 2.39–2.93 Å, 3 Ca at 2.86–2.90 Å
   Ni (0.500, 0.000, 0.662): 9 Ni at 2.42–2.93 Å, 3 Ca at 2.86–2.87 Å
   Ni (0.000, 0.000, 0.498): 8 Ni at 2.39–2.48 Å, 4 Ca at 3.19 Å
   Ni (0.000, 0.244, 0.749): 1 H at 1.57 Å, 8 Ni at 2.43–2.57 Å, 4 Ca at 3.15–3.17 Å
   H (0.000, 0.000, 0.142): 2 Ni at 1.57 Å, 2 Ca at 2.32 Å

2) Cmmm, 84.7 Å³ per formula unit, relative energy 0.6 kcal/mol; a = 4.853 Å, b = 8.920 Å, c = 3.913 Å
   Ca (0.000, 0.500, 0.500): 2 H at 2.43 Å, 18 Ni at 2.85–3.21 Å
   Ni (0.500, 0.320, 0.500): 1 H at 1.61 Å, 8 Ni at 2.38–2.73 Å, 3 Ca at 2.85–2.91 Å
   Ni (0.000, 0.000, 0.000): 2 H at 1.96 Å, 8 Ni at 2.53 Å, 4 Ca at 3.12 Å
   Ni (0.250, 0.250, 0.000): 8 Ni at 2.38–2.54 Å, 4 Ca at 3.21 Å
   H (0.000, 0.000, 0.500): 4 Ni at 1.61–1.96 Å, 2 Ca at 2.43 Å

3) Cm, 85.0 Å³ per formula unit, relative energy 2.0 kcal/mol; a = 8.516 Å, b = 5.048 Å, c = 3.955 Å, β = 91.2 °
   Ca (0.497, 0.500, 0.018): 1 H at 2.20 Å, 16 Ni at 2.85–3.29 Å
   Ni (0.839, 0.500, 0.988): 1 H at 1.64 Å, 9 Ni at 2.38–2.94 Å, 3 Ca at 2.86–2.93 Å
   Ni (0.162, 0.500, 0.991): 9 Ni at 2.40–2.94 Å, 3 Ca at 2.85–2.89 Å
   Ni (0.001, 0.500, 0.487): 8 Ni at 2.38–2.49 Å, 4 Ca at 3.13–3.29 Å
   Ni (0.252, 0.260, 0.485): 1 H at 1.61 Å, 8 Ni at 2.41–2.62 Å, 3 Ca at 3.06–3.18 Å
   H (0.702, 0.500, 0.692): 3 Ni at 1.61–1.64 Å, 1 Ca at 2.20 Å

4) Cmm2, 84.7 Å³ per formula unit, relative energy 0.0 kcal/mol; a = 4.840 Å, b = 8.861 Å, c = 3.951 Å
   Ca (0.500, 0.000, 0.007): 2 H at 2.44 Å, 18 Ni at 2.84–3.21 Å
   Ni (0.500, 0.321, 0.002): 1 H at 1.63 Å, 8 Ni at 2.39–2.72 Å, 3 Ca at 2.84–2.90 Å
   Ni (0.500, 0.500, 0.509): 2 H at 1.66–2.29 Å, 8 Ni at 2.52–2.56 Å, 4 Ca at 3.12 Å
   Ni (0.250, 0.250, 0.505): 8 Ni at 2.39–2.52 Å, 4 Ca at 3.20 Å
   H (0.500, 0.500, 0.088): 4 Ni at 1.63–2.29 Å, 2 Ca at 2.44 Å


Polymorphs of CaNiF5

1) C2/c, 94.4 Å³ per formula unit, energy above the lowest 0.0 kcal/mol
   Ca: 7 F at 2.21–2.39 Å
   Ni: 6 F at 1.77–1.98 Å
   F: 2 Ni at 1.98 Å, 1 Ca at 2.32 Å
   F: 1 Ni at 1.77 Å, 1 Ca at 2.21 Å
   F: 1 Ni at 1.83 Å, 2 Ca at 2.30–2.39 Å

2) P2_1/c, 92.4 Å³ per formula unit, energy above the lowest 0.3 kcal/mol
   Ca: 7 F at 2.21–2.40 Å
   Ni: 6 F at 1.77–1.99 Å
   F: 1 Ni at 1.83 Å, 2 Ca at 2.32–2.40 Å
   F: 1 Ni at 1.82 Å, 2 Ca at 2.30–2.38 Å
   F: 1 Ni at 1.77 Å, 1 Ca at 2.23 Å
   F: 1 Ni at 1.77 Å, 1 Ca at 2.21 Å
   F: 2 Ni at 1.98 Å, 1 Ca at 2.32 Å


Polymorphs of CaNiP2O7 (±1.7 kcal/mol)

a) P-1, 122.4 Å³ per formula unit, relative energy 0.0 kcal/mol; a = 6.373 Å, b = 6.484 Å, c = 6.524 Å, α = 66.3 °, β = 87.7 °, γ = 82.7 °
   Ca: 7 O at 2.27–2.67 Å
   Ni: 6 O at 2.05–2.13 Å
   P: 4 O at 1.49–1.61 Å
   O: 1 to 2 P at 1.49–1.61 Å, 0 to 2 Ni at 2.05–2.13 Å, 0 to 2 Ca at 2.27–2.67 Å
b) P2_1/c, 124.2 Å³ per formula unit, relative energy 5.8 kcal/mol; a = 7.209 Å, b = 8.611 Å, c = 8.945 Å, β = 116.5 °
   Ca: 8 O at 2.28–3.15 Å
   Ni: 6 O at 2.02–2.14 Å
   P: 4 O at 1.51–1.60 Å
   O: 1 to 2 P at 1.51–1.60 Å, 0 to 2 Ca at 2.28–3.15 Å, 0 to 2 Ni at 2.02–2.14 Å